Relaxed crystal structure (computed, machine-learned potential, ±0.7 kcal/mol per atom)

### CuCO3
Space group P2_1 (No. 4), 10 atoms in the conventional cell
Cell: a = 2.813 Å, b = 5.330 Å, c = 8.830 Å, β = 90.75 °
Cu ×2 at 0.5003 0.9677 0.0002
C ×2 at 0.2399 0.7629 0.3470
O ×2 at 0.3854 0.9625 0.3230
O ×2 at 0.0975 0.5631 0.3717
O ×2 at 0.0007 0.7173 0.0229
Volume 66.2 Å³ per formula unit, formation energy -126 kcal/mol